Crystal structures (computed, machine-learned potential, ±5 kJ/mol per atom)

### Re3Pt
Space group P-6m2 (No. 187), 4 atoms in the conventional cell
Cell: a = 2.762 Å, c = 8.853 Å
Re ×1 at 0.6667 0.3333 0.0000; neighbours 12 Re at 2.71–2.76 Å
Re ×2 at 0.3333 0.6667 0.7528; neighbours 9 Re at 2.71–2.76 Å, 3 Pt at 2.75 Å
Pt ×1 at 0.6667 0.3333 0.5000; neighbours 6 Re at 2.75 Å, 6 Pt at 2.76 Å
Volume 58.5 Å³ per formula unit, formation energy -22 kJ/mol

---

### Ta2RePt
Space group I4/mmm (No. 139), 8 atoms in the conventional cell
Cell: a = 4.200 Å, c = 7.340 Å
Ta ×4 at 0.0000 0.5000 0.2500; neighbours 4 Re at 2.79 Å, 4 Pt at 2.79 Å, 10 Ta at 2.97–4.20 Å
Re ×2 at 0.0000 0.0000 0.0000; neighbours 8 Ta at 2.79 Å, 4 Pt at 2.97 Å
Pt ×2 at 0.5000 0.5000 0.0000; neighbours 8 Ta at 2.79 Å, 4 Re at 2.97 Å
Volume 64.7 Å³ per formula unit, formation energy -139 kJ/mol

---

### Ti2RePt
Space group Fm-3m (No. 225), 16 atoms in the conventional cell
Cell: a = 6.221 Å
Ti ×8 at 0.7500 0.2500 0.7500; neighbours 4 Pt at 2.69 Å, 4 Re at 2.69 Å, 6 Ti at 3.11 Å
Re ×4 at 0.0000 0.0000 0.0000; neighbours 8 Ti at 2.69 Å, 6 Pt at 3.11 Å
Pt ×4 at 0.5000 0.5000 0.5000; neighbours 8 Ti at 2.69 Å, 6 Re at 3.11 Å
Volume 60.2 Å³ per formula unit, formation energy -240 kJ/mol

---

### Ti2RePt
Space group P4/mmm (No. 123), 4 atoms in the conventional cell
Cell: a = 3.156 Å, c = 6.080 Å
Ti ×2 at 0.5000 0.5000 0.2571; neighbours 4 Re at 2.68 Å, 4 Pt at 2.72 Å, 6 Ti at 2.95–3.16 Å
Re ×1 at 0.0000 0.0000 0.5000; neighbours 8 Ti at 2.68 Å, 2 Pt at 3.04 Å, 4 Re at 3.16 Å
Pt ×1 at 0.0000 0.0000 0.0000; neighbours 8 Ti at 2.72 Å, 2 Re at 3.04 Å, 4 Pt at 3.16 Å
Volume 60.5 Å³ per formula unit, formation energy -266 kJ/mol

---

### Zr2RePt
Space group P4/mmm (No. 123), 4 atoms in the conventional cell
Cell: a = 4.593 Å, c = 3.380 Å
Zr ×2 at 0.0000 0.5000 0.0000; neighbours 4 Pt at 2.85 Å, 4 Re at 2.85 Å, 6 Zr at 3.25–3.38 Å
Re ×1 at 0.0000 0.0000 0.5000; neighbours 8 Zr at 2.85 Å, 4 Pt at 3.25 Å, 2 Re at 3.38 Å
Pt ×1 at 0.5000 0.5000 0.5000; neighbours 8 Zr at 2.85 Å, 4 Re at 3.25 Å, 2 Pt at 3.38 Å
Volume 71.3 Å³ per formula unit, formation energy -237 kJ/mol

---

### Sc2RhPt
Space group Fm-3m (No. 225), 16 atoms in the conventional cell
Cell: a = 6.465 Å
Sc ×8 at 0.2500 0.7500 0.2500; neighbours 4 Rh at 2.80 Å, 4 Pt at 2.80 Å, 6 Sc at 3.23 Å
Pt ×4 at 0.0000 0.0000 0.0000; neighbours 8 Sc at 2.80 Å, 6 Rh at 3.23 Å
Rh ×4 at 0.5000 0.5000 0.5000; neighbours 8 Sc at 2.80 Å, 6 Pt at 3.23 Å
Volume 67.6 Å³ per formula unit, formation energy -429 kJ/mol

---

### Rh2Pt3Se10
Space group P-3m1 (No. 164), 15 atoms in the conventional cell
Cell: a = 3.685 Å, c = 25.071 Å
Pt ×2 at 0.0000 0.0000 0.2065; neighbours 6 Se at 2.50 Å
Pt ×1 at 0.0000 0.0000 0.0000; neighbours 6 Se at 2.50 Å
Rh ×2 at 0.0000 0.0000 0.5973; neighbours 6 Se at 2.47 Å
Se ×2 at 0.6667 0.3333 0.1545; neighbours 3 Pt at 2.50 Å
Se ×2 at 0.6667 0.3333 0.9479; neighbours 3 Pt at 2.50 Å
Se ×2 at 0.6667 0.3333 0.7413; neighbours 3 Pt at 2.50 Å
Se ×2 at 0.6667 0.3333 0.5465; neighbours 3 Rh at 2.48 Å
Se ×2 at 0.6667 0.3333 0.3530; neighbours 3 Rh at 2.47 Å
Volume 294.9 Å³ per formula unit, formation energy -576 kJ/mol

---

### Y2RhPt
Space group Fm-3m (No. 225), 16 atoms in the conventional cell
Cell: a = 6.853 Å
Y ×8 at 0.2500 0.7500 0.2500; neighbours 4 Rh at 2.97 Å, 4 Pt at 2.97 Å, 6 Y at 3.43 Å
Pt ×4 at 0.0000 0.0000 0.5000; neighbours 8 Y at 2.97 Å, 6 Rh at 3.43 Å
Rh ×4 at 0.5000 0.0000 0.5000; neighbours 8 Y at 2.97 Å, 6 Pt at 3.43 Å
Volume 80.5 Å³ per formula unit, formation energy -385 kJ/mol